Relaxed crystal structures (calculated, ±0.03 eV/atom)

### Na4XeO12
Space group Pbca (No. 61), 68 atoms in the conventional cell
Cell: a = 7.348 Å, b = 14.582 Å, c = 10.301 Å
Na ×8 at 0.3933 0.9553 0.8341; neighbours 6 O at 2.29–2.82 Å
Na ×8 at 0.4763 0.2795 0.8937; neighbours 7 O at 2.25–2.99 Å
Xe ×4 at 0.0000 0.0000 0.0000; neighbours 2 O at 2.11 Å
O ×8 at 0.4740 0.1176 0.9686; neighbours 1 O at 1.35 Å, 3 Na at 2.48–2.81 Å
O ×8 at 0.7304 0.1152 0.7660; neighbours 1 O at 1.21 Å, 1 Na at 2.82 Å
O ×8 at 0.0862 0.9252 0.8353; neighbours 1 Xe at 2.11 Å, 3 Na at 2.25–2.30 Å
O ×8 at 0.1455 0.1738 0.7900; neighbours 1 O at 1.21 Å, 1 Na at 2.74 Å
O ×8 at 0.8380 0.3657 0.9458; neighbours 2 O at 1.34 Å, 3 Na at 2.63–2.99 Å
O ×8 at 0.2919 0.2769 0.5614; neighbours 1 O at 1.34 Å, 2 Na at 2.34–2.37 Å
Volume 275.9 Å³ per formula unit, formation energy -0.445 eV/atom

### Na4XeO12
Space group P2_12_12_1 (No. 19), 68 atoms in the conventional cell
Cell: a = 7.423 Å, b = 9.614 Å, c = 15.205 Å
Na ×4 at 0.7480 0.6924 0.2630; neighbours 7 O at 2.28–3.04 Å
Na ×4 at 0.7758 0.0294 0.1752; neighbours 7 O at 2.27–2.83 Å
Na ×4 at 0.7751 0.7243 0.4796; neighbours 8 O at 2.35–3.01 Å
Na ×4 at 0.6132 0.8890 0.9917; neighbours 6 O at 2.33–2.56 Å
Xe ×4 at 0.2846 0.7989 0.1781
O ×4 at 0.7220 0.9274 0.3103; neighbours 1 O at 1.29 Å, 2 Na at 2.31–2.38 Å
O ×4 at 0.7899 0.7952 0.1234; neighbours 1 O at 1.33 Å, 3 Na at 2.36–2.56 Å
O ×4 at 0.9637 0.6368 0.3641; neighbours 1 O at 1.33 Å, 3 Na at 2.27–2.40 Å
O ×4 at 0.4964 0.1211 0.1481; neighbours 1 O at 1.34 Å, 3 Na at 2.29–2.97 Å
O ×4 at 0.6130 0.5881 0.1129; neighbours 1 O at 1.22 Å, 1 Na at 2.69 Å
O ×4 at 0.0130 0.9741 0.2986; neighbours 1 O at 1.23 Å, 2 Na at 2.63–2.90 Å
O ×4 at 0.5168 0.5918 0.4380; neighbours 1 O at 1.34 Å, 4 Na at 2.39–2.83 Å
O ×4 at 0.9380 0.1458 0.0627; neighbours 1 O at 1.33 Å, 3 Na at 2.35–2.38 Å
O ×4 at 0.2469 0.5698 0.6054; neighbours 1 O at 1.29 Å, 3 Na at 2.37–3.04 Å
O ×4 at 0.3555 0.7399 0.9547; neighbours 1 O at 1.33 Å, 2 Na at 2.33–2.46 Å
O ×4 at 0.3275 0.0714 0.4609; neighbours 1 O at 1.22 Å, 1 Na at 3.01 Å
O ×4 at 0.9773 0.4652 0.1211; neighbours 1 O at 1.23 Å, 1 Na at 2.43 Å
Volume 271.3 Å³ per formula unit, formation energy -0.567 eV/atom

### NaYbO2
Space group R-3m (No. 166), 12 atoms in the conventional cell
Cell: a = 3.337 Å, c = 16.388 Å
Na ×3 at 0.0000 0.0000 0.5000; neighbours 6 O at 2.49 Å
Yb ×3 at 0.6667 0.3333 0.3333; neighbours 6 O at 2.24 Å
O ×6 at 0.3333 0.6667 0.4035; neighbours 3 Yb at 2.24 Å, 3 Na at 2.49 Å
Volume 52.7 Å³ per formula unit, formation energy -2.991 eV/atom

### NaYbO2
Space group I4_1/amd (No. 141), 16 atoms in the conventional cell, origin choice 2
Cell: a = 4.529 Å, c = 10.001 Å
Na ×4 at 0.5000 0.7500 0.3750; neighbours 6 O at 2.28–2.77 Å
Yb ×4 at 0.5000 0.7500 0.8750; neighbours 6 O at 2.23–2.28 Å
O ×8 at 0.5000 0.7500 0.0977; neighbours 3 Yb at 2.23–2.28 Å, 3 Na at 2.28–2.77 Å
Volume 51.3 Å³ per formula unit, formation energy -2.984 eV/atom